# FeAl3Si2 polymorphs (calculated, ±7 meV/atom)

A) I4cm, 86.4 Å³ per formula unit, energy above the lowest 25 meV/atom; a = 6.023 Å, c = 9.531 Å
   Al (0.000, 0.000, 0.498): 2 Fe at 2.32–2.45 Å, 4 Al at 2.66 Å, 4 Si at 2.68 Å
   Al (0.162, 0.338, 0.145): 2 Fe at 2.49 Å, 4 Si at 2.59–2.77 Å, 3 Al at 2.66–2.75 Å
   Fe (0.500, 0.500, 0.254): 6 Al at 2.32–2.49 Å, 4 Si at 2.50 Å
   Si (0.354, 0.146, 0.354): 1 Si at 2.49 Å, 2 Fe at 2.50 Å, 6 Al at 2.59–2.77 Å
B) Pbcn, 86.2 Å³ per formula unit, energy above the lowest 0 meV/atom; a = 6.032 Å, b = 6.033 Å, c = 9.471 Å
   Al (0.500, 0.500, 0.000): 2 Fe at 2.37 Å, 4 Si at 2.64–2.72 Å, 4 Al at 2.65–2.71 Å
   Al (0.638, 0.129, 0.865): 2 Fe at 2.54–2.59 Å, 4 Si at 2.59–2.77 Å, 3 Al at 2.65–2.74 Å
   Fe (0.500, 0.515, 0.250): 6 Al at 2.37–2.59 Å, 4 Si at 2.42–2.45 Å
   Si (0.663, 0.174, 0.155): 2 Fe at 2.42–2.45 Å, 6 Al at 2.59–2.77 Å, 1 Si at 2.66 Å

---

# FeAs2O7 polymorphs (±6 kJ/mol)

A) P2_1/c, 128.7 Å³ per formula unit, relative energy 43.6 kJ/mol
   Fe: 5 O at 1.90–2.05 Å
   As: 4 O at 1.65–1.73 Å
   O: 1 to 2 As at 1.65–1.73 Å, 0 to 1 Fe at 1.90–2.05 Å
B) C2, 119.3 Å³ per formula unit, relative energy 0.0 kJ/mol
   Fe: 6 O at 1.85–1.95 Å
   As: 4 O at 1.65–1.73 Å
   O: 1 to 2 As at 1.65–1.73 Å, 0 to 1 Fe at 1.85–1.95 Å

---

# FeAsO4 polymorphs (±0.9 kcal/mol)

A) Imma, 78.4 Å³ per formula unit, relative energy 1.8 kcal/mol; a = 10.743 Å, b = 13.445 Å, c = 6.516 Å
   Fe (0.000, 0.000, 0.500): 6 O at 1.99–2.01 Å
   Fe (0.750, 0.864, 0.250): 6 O at 1.95–2.05 Å
   As (0.500, 0.250, 0.932): 4 O at 1.66–1.70 Å
   As (0.750, 0.927, 0.750): 4 O at 1.65–1.73 Å
   O (0.373, 0.250, 0.775): 1 As at 1.70 Å, 2 Fe at 2.03 Å
   O (0.500, 0.356, 0.064): 1 As at 1.66 Å, 1 Fe at 1.99 Å
   O (0.282, 0.140, 0.456): 1 As at 1.65 Å, 1 Fe at 1.95 Å
   O (0.636, 0.984, 0.209): 1 As at 1.73 Å, 2 Fe at 2.01–2.05 Å
B) P2_1/c, 73.7 Å³ per formula unit, relative energy 0.0 kcal/mol; a = 5.003 Å, b = 8.074 Å, c = 7.940 Å, β = 113.2 °
   Fe (0.588, 0.960, 0.825): 5 O at 1.87–2.05 Å
   As (0.851, 0.202, 0.575): 4 O at 1.67–1.71 Å
   O (0.195, 0.263, 0.634): 1 As at 1.67 Å, 1 Fe at 1.88 Å
   O (0.737, 0.077, 0.393): 1 As at 1.67 Å, 1 Fe at 1.87 Å
   O (0.828, 0.396, 0.254): 1 As at 1.67 Å, 1 Fe at 1.91 Å
   O (0.635, 0.126, 0.025): 1 As at 1.71 Å, 2 Fe at 2.02–2.05 Å

---

# FeB polymorphs (±0.3 kcal/mol)

a) Cmcm, 16.2 Å³ per formula unit, relative energy 0.1 kcal/mol; a = 2.937 Å, b = 7.553 Å, c = 2.924 Å
   Fe (0.500, 0.144, 0.250): 7 B at 2.15–2.18 Å, 10 Fe at 2.62–2.94 Å
   B (0.500, 0.432, 0.250): 2 B at 1.78 Å, 7 Fe at 2.15–2.18 Å
b) Pnma, 16.1 Å³ per formula unit, relative energy 0.4 kcal/mol; a = 5.468 Å, b = 2.928 Å, c = 4.032 Å
   Fe (0.177, 0.750, 0.880): 7 B at 2.15–2.18 Å, 10 Fe at 2.61–2.93 Å
   B (0.034, 0.750, 0.383): 2 B at 1.78 Å, 7 Fe at 2.15–2.18 Å
c) P4_2/ncm, 22.1 Å³ per formula unit, relative energy 19.4 kcal/mol; a = 6.719 Å, c = 3.908 Å; origin choice 2
   Fe (0.122, 0.122, 0.872): 5 B at 2.00–2.09 Å, 6 Fe at 2.43–2.60 Å
   B (0.071, 0.071, 0.367): 1 B at 1.70 Å, 5 Fe at 2.00–2.09 Å
d) I4_1/amd, 16.2 Å³ per formula unit, relative energy 0.0 kcal/mol; a = 2.931 Å, c = 15.068 Å; origin choice 2
   Fe (0.000, 0.250, 0.678): 7 B at 2.15–2.18 Å, 10 Fe at 2.61–2.93 Å
   B (0.500, 0.750, 0.716): 2 B at 1.79 Å, 7 Fe at 2.15–2.18 Å

---

# FeB2O4 polymorphs (±7 meV/atom)

1) C2/c, 55.5 Å³ per formula unit, relative energy 0 meV/atom
   Fe: 6 O at 2.08–2.24 Å
   B: 4 O at 1.44–1.52 Å
   O: 2 B at 1.44–1.52 Å, 1 to 2 Fe at 2.08–2.24 Å

2) P2_1/c, 56.4 Å³ per formula unit, relative energy 10 meV/atom
   Fe: 6 to 7 O at 2.01–2.45 Å
   B: 4 O at 1.45–1.50 Å
   O: 2 B at 1.45–1.50 Å, 1 to 2 Fe at 2.01–2.45 Å

---

# FeB6O6 polymorphs (±8 kJ/mol)

1) C2/m, 99.3 Å³ per formula unit, energy above the lowest 293.7 kJ/mol; a = 6.209 Å, b = 9.556 Å, c = 3.874 Å, β = 120.2 °
   Fe (0.000, 0.000, 0.500): 6 O at 2.09–2.20 Å
   B (0.367, 0.000, 0.216): 4 O at 1.45–1.47 Å, 1 B at 1.98 Å
   B (0.333, 0.758, 0.366): 2 O at 1.57–1.78 Å, 2 B at 1.79 Å
   O (0.243, 0.868, 0.019): 3 B at 1.47–1.78 Å, 1 Fe at 2.20 Å
   O (0.139, 0.500, 0.414): 2 B at 1.45 Å, 1 Fe at 2.09 Å

2) C2/m, 122.9 Å³ per formula unit, energy above the lowest 0.0 kJ/mol; a = 8.171 Å, b = 5.414 Å, c = 6.719 Å, β = 124.2 °
   Fe (0.500, 0.500, 0.500): 4 B at 2.05 Å, 4 O at 2.14 Å
   B (0.878, 0.500, 0.240): 3 O at 1.36–1.42 Å
   B (0.657, 0.330, 0.386): 2 O at 1.48–1.54 Å, 2 B at 1.67–1.84 Å, 1 Fe at 2.05 Å
   O (0.955, 0.276, 0.246): 2 B at 1.36–1.48 Å, 1 Fe at 2.14 Å
   O (0.704, 0.500, 0.240): 3 B at 1.42–1.54 Å